# Isostructural LiGO2, G = Cr, Mn, Fe and Zn, I4_1/amd (No. 141) (calculated, machine-learned potential, ±0.03 eV per atom)

| compound | a (Å) | c (Å) | volume per formula unit (Å³) | G–O distance (Å) | formation energy from the elements (eV per formula unit) |
| --- | --- | --- | --- | --- | --- |
| LiCrO2 | 3.979 | 8.513 | 33.7 | 1.98 | -9.50 |
| LiMnO2 | 4.144 | 8.146 | 35.0 | 1.90 | -8.71 |
| LiFeO2 | 4.030 | 8.620 | 35.0 | 2.01 | -7.89 |
| LiZnO2 | 4.129 | 8.479 | 36.1 | 1.98 | -5.73 |


# Isostructural LiTP3O9, T = V, Fe, Ni and Cu, Cc (No. 9)

LiVP3O9: a 11.075 Å; b 6.566 Å; c 9.734 Å; β 91.2 °; volume per formula unit 176.9 Å³; T–O distance 2.09 Å; formation energy from the elements -34.47 eV per formula unit. LiFeP3O9: a 11.010 Å; b 6.599 Å; c 9.648 Å; β 90.1 °; volume per formula unit 175.3 Å³; T–O distance 2.01 Å; formation energy from the elements -33.12 eV per formula unit. LiNiP3O9: a 10.995 Å; b 6.523 Å; c 9.566 Å; β 90.1 °; volume per formula unit 171.5 Å³; T–O distance 2.00 Å; formation energy from the elements -32.50 eV per formula unit. LiCuP3O9: a 11.157 Å; b 6.457 Å; c 9.532 Å; β 92.6 °; volume per formula unit 171.5 Å³; T–O distance 1.92 Å; formation energy from the elements -31.38 eV per formula unit.


# Isostructural LiMSi2O6, M = Ti, V, Cr, Mn and Fe, Pbca (No. 61) (±0.03 eV/atom)

compound: LiTiSi2O6, LiVSi2O6, LiCrSi2O6, LiMnSi2O6, LiFeSi2O6
a (Å): 5.276, 5.264, 5.208, 5.360, 5.234
b (Å): 18.051, 18.007, 17.836, 17.950, 17.985
c (Å): 8.780, 8.580, 8.572, 8.423, 8.662
M–O distance (Å): 1.92, 1.92, 1.92, 1.87, 1.91
formation energy from the elements (eV/atom): -3.094, -2.951, -2.893, -2.799, -2.727